Relaxed crystal structure (computed, from a machine-learned potential, ±0.7 kcal/mol per atom)

Ag3AsS3
Space group Cc (No. 9), 28 atoms in the conventional cell
Cell: a = 5.563 Å, b = 18.482 Å, c = 5.914 Å, β = 94.26 °
Ag ×4 at 0.8125 0.4792 0.2217
Ag ×4 at 0.6202 0.1924 0.4948
Ag ×4 at 0.7448 0.1741 0.9712
As ×4 at 0.4264 0.4465 0.5813
S ×4 at 0.0258 0.2236 0.6285
S ×4 at 0.7272 0.3616 0.0003
S ×4 at 0.7068 0.0352 0.3840
Volume 151.6 Å³ per formula unit, formation energy 6 kcal/mol